# Crystal structures (calculated, ±0.05 eV per atom)

CoH3PO5
Space group P1 (No. 1), 60 atoms in the conventional cell
Cell: a = 8.387 Å, b = 9.376 Å, c = 9.549 Å, α = 104.31 °, β = 112.62 °, γ = 108.70 °
Co ×1 at 0.7092 0.7047 0.2742; neighbours 5 O at 1.62–2.05 Å
Co ×1 at 0.9962 0.5629 0.1969; neighbours 5 O at 1.82–1.99 Å
Co ×1 at 0.5044 0.8067 0.7437; neighbours 1 H at 1.44 Å, 3 O at 1.82–1.90 Å
Co ×1 at 0.1903 0.3216 0.6803; neighbours 1 H at 1.46 Å, 5 O at 1.84–2.32 Å
Co ×1 at 0.8470 0.4213 0.7819; neighbours 6 O at 1.80–2.14 Å
Co ×1 at 0.4295 0.2084 0.4766; neighbours 6 O at 1.98–2.39 Å
P ×1 at 0.6331 0.4031 0.9178; neighbours 6 O at 1.60–1.81 Å
P ×1 at 0.2712 0.4866 0.4743; neighbours 4 O at 1.51–1.66 Å
P ×1 at 0.8235 0.0714 0.5717; neighbours 5 O at 1.61–1.68 Å
P ×1 at 0.3009 0.7354 0.0806; neighbours 4 O at 1.49–1.62 Å
P ×1 at 0.6481 0.3932 0.3812; neighbours 4 O at 1.51–1.58 Å
P ×1 at 0.2043 0.8938 0.5280; neighbours 4 O at 1.50–1.58 Å
H ×1 at 0.5429 0.1437 0.7263; neighbours 1 O at 0.98 Å
H ×1 at 0.5438 0.7003 0.9657; neighbours 1 O at 0.98 Å
H ×1 at 0.6937 0.1580 0.0506; neighbours 1 O at 0.98 Å
H ×1 at 0.5128 0.9373 0.4294; neighbours 1 O at 0.97 Å
H ×1 at 0.4591 0.2578 0.0028; neighbours 1 O at 0.96 Å
H ×1 at 0.0395 0.4932 0.5194; neighbours 1 O at 1.00 Å
H ×1 at 0.0154 0.9601 0.0748
H ×1 at 0.2096 0.1904 0.7305; neighbours 1 Co at 1.46 Å
H ×1 at 0.1665 0.6341 0.8055; neighbours 1 O at 0.97 Å
H ×1 at 0.8607 0.9376 0.7223; neighbours 1 O at 0.97 Å
H ×1 at 0.6811 0.6864 0.8941; neighbours 1 O at 0.99 Å
H ×1 at 0.7972 0.2718 0.2767; neighbours 1 O at 1.02 Å
H ×1 at 0.9325 0.0344 0.3907; neighbours 1 O at 0.99 Å
H ×1 at 0.9091 0.2000 0.1455; neighbours 1 O at 0.97 Å
H ×1 at 0.6956 0.9427 0.8137; neighbours 1 Co at 1.44 Å
H ×1 at 0.9816 0.8927 0.5859; neighbours 1 O at 0.99 Å
H ×1 at 0.3997 0.0119 0.1589; neighbours 1 O at 0.98 Å
H ×1 at 0.0733 0.0183 0.0515
O ×1 at 0.4436 0.4297 0.8551; neighbours 1 P at 1.60 Å, 1 Co at 1.84 Å
O ×1 at 0.1812 0.5328 0.5966; neighbours 1 H at 1.00 Å, 1 P at 1.66 Å, 1 Co at 2.32 Å
O ×1 at 0.6077 0.0539 0.4842; neighbours 1 H at 0.97 Å, 1 P at 1.61 Å, 1 Co at 2.39 Å
O ×1 at 0.4426 0.6667 0.1006; neighbours 1 P at 1.50 Å, 1 Co at 2.05 Å
O ×1 at 0.8203 0.3786 0.3600; neighbours 1 H at 1.02 Å, 1 P at 1.58 Å
O ×1 at 0.4124 0.9311 0.6502; neighbours 1 P at 1.54 Å, 1 Co at 1.82 Å
O ×1 at 0.7427 0.5399 0.8565; neighbours 1 P at 1.69 Å, 1 Co at 1.80 Å
O ×1 at 0.2780 0.3320 0.4926; neighbours 1 P at 1.52 Å, 2 Co at 2.00–2.19 Å
O ×1 at 0.9336 0.2773 0.6863; neighbours 1 P at 1.68 Å, 2 Co at 1.93–2.08 Å
O ×1 at 0.2068 0.7257 0.1850; neighbours 1 P at 1.49 Å, 1 Co at 1.99 Å
O ×1 at 0.6169 0.5268 0.3308; neighbours 1 P at 1.51 Å, 1 Co at 1.90 Å
O ×1 at 0.0655 0.7114 0.4113; neighbours 1 P at 1.52 Å, 1 Co at 1.90 Å
O ×1 at 0.7532 0.5483 0.1170; neighbours 1 P at 1.69 Å, 2 Co at 1.82–2.05 Å
O ×1 at 0.1313 0.4490 0.2970; neighbours 1 P at 1.51 Å, 1 Co at 1.95 Å
O ×1 at 0.8932 0.0529 0.7471; neighbours 1 H at 0.97 Å, 1 P at 1.62 Å
O ×1 at 0.1250 0.6296 0.8868; neighbours 1 H at 0.97 Å, 1 P at 1.62 Å, 1 Co at 2.14 Å
O ×1 at 0.7100 0.4364 0.5653; neighbours 1 P at 1.53 Å, 2 Co at 2.01–2.27 Å
O ×1 at 0.2175 0.0049 0.4397; neighbours 1 P at 1.50 Å, 1 Co at 1.98 Å
O ×1 at 0.8587 0.3900 0.9829; neighbours 1 P at 1.81 Å, 2 Co at 1.87–1.98 Å
O ×1 at 0.6193 0.7554 0.9210; neighbours 2 H at 0.98 Å, 1 Co at 1.86 Å
O ×1 at 0.9437 0.1264 0.4776; neighbours 1 H at 0.99 Å, 1 P at 1.64 Å, 1 Co at 2.03 Å
O ×1 at 0.3968 0.9125 0.0906; neighbours 1 H at 0.98 Å, 1 P at 1.56 Å
O ×1 at 0.4656 0.2233 0.2798; neighbours 1 P at 1.53 Å, 1 Co at 2.04 Å
O ×1 at 0.1243 0.9334 0.6501; neighbours 1 H at 0.99 Å, 1 P at 1.58 Å
O ×1 at 0.8296 0.8521 0.2390; neighbours 1 Co at 1.62 Å
O ×1 at 0.7847 0.1385 0.1349; neighbours 2 H at 0.97 Å
O ×1 at 0.5687 0.2525 0.7237; neighbours 1 H at 0.98 Å, 1 P at 1.78 Å, 2 Co at 2.05–2.11 Å
O ×1 at 0.5456 0.2448 0.9632; neighbours 1 H at 0.96 Å, 1 P at 1.67 Å
O ×1 at 0.4664 0.6375 0.5577; neighbours 1 P at 1.51 Å, 1 Co at 1.90 Å
O ×1 at 0.7566 0.8715 0.4752; neighbours 1 P at 1.66 Å, 1 Co at 1.95 Å
Volume 99.1 Å³ per formula unit, formation energy −13.57 eV per formula unit

Co2PbH4P2O10
Space group P2_1/m (No. 11), 38 atoms in the conventional cell
Cell: a = 7.415 Å, b = 6.256 Å, c = 8.907 Å, β = 114.14 °
Co ×2 at 0.5000 0.0000 0.0000; neighbours 6 O at 2.05–2.16 Å
Co ×2 at 0.5000 0.5000 0.5000; neighbours 6 O at 1.98–2.21 Å
P ×2 at 0.7736 0.2500 0.3246; neighbours 4 O at 1.52–1.60 Å
P ×2 at 0.7889 0.7500 0.8395; neighbours 4 O at 1.53–1.55 Å
H ×2 at 0.0898 0.2500 0.3842; neighbours 1 O at 0.97 Å
H ×2 at 0.6926 0.7500 0.3899; neighbours 1 O at 0.96 Å
H ×2 at 0.2451 0.7500 0.0362; neighbours 1 O at 0.99 Å
H ×2 at 0.4437 0.7500 0.2126; neighbours 1 O at 1.02 Å
Pb ×2 at 0.0112 0.7500 0.2349; neighbours 8 O at 2.36–2.92 Å
O ×2 at 0.6778 0.2500 0.4476; neighbours 1 P at 1.53 Å, 2 Co at 2.21 Å, 1 Pb at 2.83 Å
O ×2 at 0.0048 0.2500 0.4431; neighbours 1 H at 0.97 Å, 1 P at 1.60 Å, 1 Pb at 2.92 Å
O ×4 at 0.7338 0.0465 0.2224; neighbours 1 P at 1.52 Å, 1 Co at 2.05 Å, 1 Pb at 2.74 Å
O ×2 at 0.0037 0.7500 0.9676; neighbours 1 P at 1.53 Å, 1 Pb at 2.36 Å
O ×2 at 0.6568 0.7500 0.9369; neighbours 1 P at 1.55 Å, 2 Co at 2.16 Å, 1 Pb at 2.87 Å
O ×4 at 0.7514 0.9485 0.7278; neighbours 1 P at 1.54 Å, 1 Co at 2.15 Å, 1 Pb at 2.51 Å
O ×2 at 0.5658 0.7500 0.3952; neighbours 1 H at 0.96 Å, 2 Co at 1.98 Å
O ×2 at 0.3909 0.7500 0.0873; neighbours 2 H at 0.99–1.02 Å, 2 Co at 2.05 Å
Volume 188.5 Å³ per formula unit, formation energy −33.72 eV per formula unit

CoV2H8P2O14
Space group I4/m (No. 87), 54 atoms in the conventional cell
Cell: a = 6.237 Å, c = 13.304 Å
V ×4 at 0.0000 0.0000 0.2784; neighbours 5 O at 1.60–1.97 Å
Co ×2 at 0.5000 0.5000 0.5000; neighbours 6 O at 2.05–2.10 Å
P ×4 at 0.0000 0.5000 0.2500; neighbours 4 O at 1.53 Å
H ×16 at 0.6767 0.8603 0.4403; neighbours 1 O at 0.98 Å
O ×4 at 0.5000 0.5000 0.3418; neighbours 1 V at 1.60 Å, 1 Co at 2.10 Å
O ×8 at 0.1874 0.2703 0.0000; neighbours 2 H at 0.98 Å, 1 Co at 2.05 Å
O ×16 at 0.9778 0.3035 0.3187; neighbours 1 P at 1.53 Å, 1 V at 1.97 Å
Volume 258.7 Å³ per formula unit, formation energy −50.03 eV per formula unit
Same arrangement of atoms: MnV2H8P2O14, NiV2H8P2O14, MgV2H8P2O14

ZnCoHPO5
Space group P-1 (No. 2), 18 atoms in the conventional cell
Cell: a = 5.229 Å, b = 5.564 Å, c = 7.363 Å, α = 94.61 °, β = 99.98 °, γ = 92.83 °
Zn ×2 at 0.6127 0.2085 0.6331; neighbours 4 O at 1.90–2.01 Å
Co ×1 at 0.0000 0.0000 0.0000; neighbours 6 O at 2.06–2.11 Å
Co ×1 at 0.0000 0.5000 0.0000; neighbours 6 O at 2.07–2.09 Å
P ×2 at 0.5557 0.2970 0.2182; neighbours 4 O at 1.52–1.56 Å
H ×2 at 0.0943 0.2587 0.7211; neighbours 1 O at 0.97 Å
O ×2 at 0.3790 0.4516 0.6781; neighbours 1 P at 1.53 Å, 1 Zn at 1.91 Å
O ×2 at 0.9490 0.2273 0.7838; neighbours 1 H at 0.97 Å, 1 Zn at 1.90 Å, 2 Co at 2.08–2.10 Å
O ×2 at 0.2722 0.2732 0.1183; neighbours 1 P at 1.53 Å, 2 Co at 2.06 Å
O ×2 at 0.5891 0.1082 0.3641; neighbours 1 P at 1.56 Å, 2 Zn at 2.00–2.01 Å
O ×2 at 0.7422 0.2498 0.0834; neighbours 1 P at 1.52 Å, 2 Co at 2.09–2.11 Å
Volume 104.9 Å³ per formula unit, formation energy −17.71 eV per formula unit

ZnCoH12P2O11
Space group P-1 (No. 2), 54 atoms in the conventional cell
Cell: a = 7.465 Å, b = 7.584 Å, c = 9.412 Å, α = 88.70 °, β = 89.13 °, γ = 87.51 °
Zn ×2 at 0.0007 0.4995 0.2500; neighbours 4 O at 1.95–2.00 Å
Co ×1 at 0.5000 0.5000 0.5000; neighbours 6 O at 2.00–2.14 Å
Co ×1 at 0.0000 0.0000 0.0000; neighbours 6 O at 2.01–2.13 Å
P ×2 at 0.1244 0.2767 0.4896; neighbours 1 H at 1.40 Å, 3 O at 1.50–1.55 Å
P ×2 at 0.2288 0.6093 0.9849; neighbours 1 H at 1.40 Å, 3 O at 1.50–1.54 Å
H ×2 at 0.2103 0.1093 0.4862; neighbours 1 P at 1.40 Å
H ×2 at 0.4026 0.6702 0.9719; neighbours 1 P at 1.40 Å
H ×2 at 0.3920 0.5884 0.2458; neighbours 1 O at 0.98 Å
H ×2 at 0.6006 0.5873 0.2368; neighbours 1 O at 0.98 Å
H ×2 at 0.7504 0.2587 0.4057; neighbours 1 O at 0.97 Å
H ×2 at 0.5697 0.1775 0.3611; neighbours 1 O at 0.97 Å
H ×2 at 0.6609 0.9398 0.1105; neighbours 1 O at 0.97 Å
H ×2 at 0.7606 0.7639 0.0663; neighbours 1 O at 0.97 Å
H ×2 at 0.9526 0.1129 0.7292; neighbours 1 O at 0.98 Å
H ×2 at 0.9565 0.9072 0.7425; neighbours 1 O at 0.98 Å
H ×2 at 0.3686 0.0231 0.2034; neighbours 1 O at 0.97 Å
H ×2 at 0.4787 0.8846 0.2889; neighbours 1 O at 0.97 Å
O ×2 at 0.9878 0.2808 0.3675; neighbours 1 P at 1.55 Å, 1 Zn at 1.98 Å
O ×2 at 0.0340 0.2875 0.6355; neighbours 1 P at 1.52 Å, 1 Zn at 1.97 Å
O ×2 at 0.2553 0.4180 0.4600; neighbours 1 P at 1.50 Å, 1 Co at 2.00 Å
O ×2 at 0.0932 0.7556 0.9523; neighbours 1 P at 1.50 Å, 1 Co at 2.01 Å
O ×2 at 0.2155 0.4658 0.8724; neighbours 1 P at 1.54 Å, 1 Zn at 2.00 Å
O ×2 at 0.2173 0.5325 0.1361; neighbours 1 P at 1.53 Å, 1 Zn at 1.95 Å
O ×2 at 0.4978 0.6253 0.2961; neighbours 2 H at 0.98 Å, 1 Co at 2.12 Å
O ×2 at 0.6221 0.2587 0.4257; neighbours 2 H at 0.97 Å, 1 Co at 2.14 Å
O ×2 at 0.7469 0.8893 0.0422; neighbours 2 H at 0.97 Å, 1 Co at 2.13 Å
O ×2 at 0.9105 0.0145 0.7883; neighbours 2 H at 0.98 Å, 1 Co at 2.11 Å
O ×2 at 0.4860 0.0013 0.2447; neighbours 2 H at 0.97 Å
Volume 266.1 Å³ per formula unit, formation energy −38.31 eV per formula unit

Rb2CoH12S2O14
Space group P2_1/c (No. 14), 62 atoms in the conventional cell
Cell: a = 6.198 Å, b = 12.326 Å, c = 9.094 Å, β = 105.98 °
Rb ×4 at 0.8481 0.6511 0.6315; neighbours 10 O at 2.84–3.60 Å
Co ×2 at 0.5000 0.5000 0.0000; neighbours 6 O at 2.05–2.12 Å
H ×4 at 0.8258 0.3561 0.0259; neighbours 1 O at 0.98 Å
H ×4 at 0.8445 0.4419 0.9049; neighbours 1 O at 0.98 Å
H ×4 at 0.4284 0.5974 0.7257; neighbours 1 O at 0.98 Å
H ×4 at 0.5879 0.6274 0.2456; neighbours 1 O at 0.98 Å
H ×4 at 0.8186 0.5951 0.2145; neighbours 1 O at 0.98 Å
H ×4 at 0.5088 0.1872 0.6485; neighbours 1 O at 0.98 Å
S ×4 at 0.7718 0.1366 0.0962; neighbours 4 O at 1.47 Å
O ×4 at 0.3380 0.3852 0.8347; neighbours 2 H at 0.98 Å, 1 Co at 2.11 Å, 1 Rb at 3.15 Å
O ×4 at 0.5255 0.8874 0.3287; neighbours 2 H at 0.98 Å, 1 Co at 2.12 Å, 1 Rb at 3.07 Å
O ×4 at 0.8024 0.0668 0.5002; neighbours 2 H at 0.98 Å, 1 Co at 2.05 Å, 1 Rb at 3.60 Å
O ×4 at 0.4422 0.6749 0.3796; neighbours 1 S at 1.48 Å, 1 Rb at 2.91 Å
O ×4 at 0.1067 0.5688 0.2730; neighbours 1 S at 1.48 Å, 1 Rb at 2.84 Å
O ×4 at 0.2708 0.5714 0.5442; neighbours 1 S at 1.47 Å, 3 Rb at 3.10–3.58 Å
O ×4 at 0.9145 0.2307 0.0862; neighbours 1 S at 1.48 Å, 2 Rb at 2.94–2.97 Å
Volume 334.0 Å³ per formula unit, formation energy −45.15 eV per formula unit